## Reaction energies between solids at 0 K (computed)

CaSe + CdS -> CaS + CdSe   -19 ± 12 kJ/mol
Cs2O + BeSe -> Cs2Se + BeO   -442 ± 14 kJ/mol
2 AgI + CaTe -> Ag2Te + CaI2   -80 ± 17 kJ/mol
2 ZnTe + HfS2 -> 2 ZnS + HfTe2   59 ± 20 kJ/mol

* * *

2 BeO + HfF4 → 2 BeF2 + HfO2   -0.31 ± 0.15 eV
3 KCl + YBr3 → 3 KBr + YCl3   -0.35 ± 0.07 eV
3 MgS + Zn3N2 → Mg3N2 + 3 ZnS   -0.10 ± 0.4 eV
6 LiCl + Be3N2 → 2 Li3N + 3 BeCl2   12.68 ± 0.6 eV
12 AgF + Zr3N4 → 4 Ag3N + 3 ZrF4   -9.28 ± 1.1 eV
K2Te + BaSe → K2Se + BaTe   0.30 ± 0.15 eV

* * *

6 LiF + Lu2Se3 → 3 Li2Se + 2 LuF3   1.17 ± 0.5 eV
Al2Te3 + 2 GdN → 2 AlN + Gd2Te3   -4.89 ± 0.3 eV
SrCl2 + CdBr2 → SrBr2 + CdCl2   0.40 ± 0.04 eV
2 RbCl + MgBr2 → 2 RbBr + MgCl2   -0.38 ± 0.05 eV
2 GaBr3 + Y2Te3 → Ga2Te3 + 2 YBr3   -3.18 ± 0.4 eV
3 Rb2O + 2 YCl3 → 6 RbCl + Y2O3   -15.88 ± 0.3 eV
Na2S + CdI2 → 2 NaI + CdS   -1.63 ± 0.14 eV
2 AgF + MgO → Ag2O + MgF2   -1.56 ± 0.1 eV

* * *

Ag2Se + BaF2 ⟶ 2 AgF + BaSe   92 ± 4 kcal/mol
2 LaN + Nd2O3 ⟶ La2O3 + 2 NdN   −12 ± 7 kcal/mol
BeBr2 + SrTe ⟶ BeTe + SrBr2   −18 ± 3 kcal/mol

* * *

BeCl2 + MgTe = BeTe + MgCl2
Formation energies (kJ/mol): BeCl2 −501; MgTe −208; BeTe −108; MgCl2 −644.
ΔE = 1×(−108) + 1×(−644) − 1×(−501) − 1×(−208) = −43 ± 14 kJ/mol

6 RbCl + Gd2S3 = 3 Rb2S + 2 GdCl3
Formation energies (kJ/mol): RbCl −436.05; Gd2S3 −1155.29; Rb2S −350.83; GdCl3 −1015.69.
ΔE = 3×(−350.83) + 2×(−1015.69) − 6×(−436.05) − 1×(−1155.29) ≈ 688 ± 40 kJ/mol

2 Ga2O3 + 3 HfS2 = 2 Ga2S3 + 3 HfO2
Formation energies (kJ/mol): Ga2O3 −1098.82; HfS2 −515.11; Ga2S3 −418.42; HfO2 −1122.22.
ΔE = 2×(−418.42) + 3×(−1122.22) − 2×(−1098.82) − 3×(−515.11) ≈ −461 ± 40 kJ/mol

NdI3 + LuCl3 = NdCl3 + LuI3
Formation energies (kJ/mol): NdI3 −593.9; LuCl3 −953.2; NdCl3 −1037.6; LuI3 −557.7.
ΔE = 1×(−1037.6) + 1×(−557.7) − 1×(−593.9) − 1×(−953.2) ≈ −48 ± 6 kJ/mol

* * *

3 Na2O + 2 YF3 → 6 NaF + Y2O3   -160 ± 7 kcal/mol
6 AgF + Cd3N2 → 2 Ag3N + 3 CdF2   -115 ± 13 kcal/mol
Mg3N2 + 2 YBr3 → 3 MgBr2 + 2 YN   -42 ± 10 kcal/mol
2 BaCl2 + ZrF4 → 2 BaF2 + ZrCl4   56 ± 1.8 kcal/mol
2 CsF + BeBr2 → 2 CsBr + BeF2   -89 ± 1.2 kcal/mol
2 GaF3 + Lu2Te3 → Ga2Te3 + 2 LuF3   -127 ± 9 kcal/mol